Relaxed crystal structures (computed, machine-learned potential, ±0.05 eV per atom)

Sc3P
Space group Pnma (No. 62), 16 atoms in the conventional cell
Cell: a = 6.749 Å, b = 8.399 Å, c = 5.750 Å
Sc ×8 at 0.1773 0.5513 0.8509; neighbours 3 P at 2.67–2.85 Å, 11 Sc at 3.07–3.57 Å
Sc ×4 at 0.0269 0.7500 0.3585; neighbours 3 P at 2.64–3.44 Å, 12 Sc at 3.12–3.60 Å
P ×4 at 0.3741 0.7500 0.5715; neighbours 9 Sc at 2.64–3.44 Å
Volume 81.5 Å³ per formula unit, formation energy -3.49 eV per formula unit

---

PSe
Space group P2_1/c (No. 14), 32 atoms in the conventional cell
Cell: a = 11.025 Å, b = 7.272 Å, c = 11.291 Å, β = 115.82 °
P ×4 at 0.2650 0.0053 0.6552; neighbours 1 P at 2.20 Å, 2 Se at 2.25–2.28 Å
P ×4 at 0.1691 0.1954 0.7399; neighbours 1 P at 2.20 Å, 2 Se at 2.28 Å
P ×4 at 0.3279 0.8083 0.9499; neighbours 1 P at 2.19 Å, 2 Se at 2.26 Å
P ×4 at 0.1736 0.6284 0.8070; neighbours 1 P at 2.19 Å, 2 Se at 2.28 Å
Se ×4 at 0.3295 0.4204 0.8088; neighbours 2 P at 2.28 Å
Se ×4 at 0.1933 0.0539 0.9287; neighbours 2 P at 2.27 Å
Se ×4 at 0.4409 0.8911 0.8328; neighbours 2 P at 2.25 Å
Se ×4 at 0.1041 0.7846 0.6132; neighbours 2 P at 2.28 Å
Volume 50.9 Å³ per formula unit, formation energy -0.18 eV per formula unit

---

P2Se
Space group Cm (No. 8), 12 atoms in the conventional cell
Cell: a = 9.127 Å, b = 6.121 Å, c = 6.173 Å, β = 132.26 °
P ×2 at 0.7914 0.0000 0.7102; neighbours 2 P at 2.26 Å, 1 Se at 2.33 Å
P ×2 at 0.2846 0.0000 0.0503; neighbours 2 P at 2.26 Å, 1 Se at 2.30 Å
P ×4 at 0.4756 0.7584 0.0591; neighbours 2 P at 2.26 Å, 1 Se at 2.31 Å
Se ×2 at 0.9931 0.5000 0.7900; neighbours 2 P at 2.31 Å
Se ×2 at 0.9802 0.0000 0.5814; neighbours 2 P at 2.30–2.33 Å
Volume 63.8 Å³ per formula unit, formation energy 0.21 eV per formula unit

---

P4Se5
Space group Pna2_1 (No. 33), 36 atoms in the conventional cell
Cell: a = 12.816 Å, b = 6.619 Å, c = 11.078 Å
P ×4 at 0.9420 0.9949 0.4648; neighbours 2 P at 2.22–2.26 Å, 1 Se at 2.23 Å
P ×4 at 0.8923 0.3101 0.5192; neighbours 1 P at 2.26 Å, 2 Se at 2.27–2.31 Å
P ×4 at 0.9010 0.9019 0.6517; neighbours 3 Se at 2.12–2.25 Å, 1 P at 2.22 Å
P ×4 at 0.6762 0.9672 0.4845; neighbours 3 Se at 2.27–2.29 Å
Se ×4 at 0.8093 0.8661 0.3605; neighbours 2 P at 2.23–2.29 Å
Se ×4 at 0.7157 0.3000 0.4997; neighbours 2 P at 2.27 Å
Se ×4 at 0.7301 0.8296 0.6621; neighbours 2 P at 2.25–2.27 Å
Se ×4 at 0.9311 0.2201 0.7155; neighbours 2 P at 2.25–2.31 Å
Se ×4 at 0.9880 0.6794 0.7457; neighbours 1 P at 2.12 Å
Volume 234.9 Å³ per formula unit, formation energy -0.59 eV per formula unit

---

Relaxed crystal structures (±4 kJ/mol per atom)

Si60P32Te13Se3
Space group Pmmm (No. 47), 108 atoms in the conventional cell
Cell: a = 9.927 Å, b = 9.927 Å, c = 19.855 Å
Si ×4 at 0.0000 0.2507 0.7496; neighbours 4 Si at 2.31 Å
Si ×2 at 0.7483 0.5000 0.0000; neighbours 4 Si at 2.31 Å
Si ×2 at 0.7503 0.5000 0.5000; neighbours 4 Si at 2.31 Å
Si ×2 at 0.5000 0.0000 0.8741; neighbours 4 Si at 2.31 Å
Si ×2 at 0.5000 0.0000 0.3751; neighbours 4 Si at 2.32 Å
Si ×4 at 0.0000 0.1173 0.8452; neighbours 2 P at 2.31 Å, 2 Si at 2.31 Å
Si ×4 at 0.0000 0.1169 0.3459; neighbours 2 P at 2.30 Å, 2 Si at 2.32 Å
Si ×4 at 0.8828 0.3096 0.0000; neighbours 2 P at 2.31 Å, 2 Si at 2.31 Å
Si ×4 at 0.8831 0.3083 0.5000; neighbours 2 P at 2.30 Å, 2 Si at 2.32 Å
Si ×4 at 0.6905 0.0000 0.9414; neighbours 2 P at 2.31 Å, 2 Si at 2.31 Å
Si ×4 at 0.6917 0.0000 0.4416; neighbours 2 P at 2.30 Å, 2 Si at 2.32 Å
Si ×4 at 0.5000 0.1921 0.8081; neighbours 2 P at 2.30 Å, 2 Si at 2.31 Å
Si ×4 at 0.5000 0.1918 0.3088; neighbours 2 P at 2.30 Å, 2 Si at 2.32 Å
Si ×4 at 0.3831 0.5000 0.9036; neighbours 2 P at 2.30 Å, 2 Si at 2.32 Å
Si ×4 at 0.3831 0.5000 0.4044; neighbours 2 P at 2.30 Å, 2 Si at 2.31 Å
Si ×8 at 0.1920 0.3831 0.7496; neighbours 2 P at 2.30 Å, 2 Si at 2.32 Å
Te ×2 at 0.5000 0.2491 0.0000
Te ×2 at 0.5000 0.2501 0.5000
Te ×4 at 0.7505 0.0000 0.7497
Te ×2 at 0.0000 0.5000 0.8752
Te ×2 at 0.0000 0.5000 0.3752
Te ×1 at 0.0000 0.0000 0.0000
P ×8 at 0.8154 0.1847 0.9076; neighbours 1 P at 2.26 Å, 3 Si at 2.31 Å
P ×8 at 0.8159 0.1841 0.4080; neighbours 1 P at 2.26 Å, 3 Si at 2.30 Å
P ×8 at 0.3161 0.3161 0.8416; neighbours 1 P at 2.26 Å, 3 Si at 2.30 Å
P ×8 at 0.3159 0.3158 0.3424; neighbours 1 P at 2.26 Å, 3 Si at 2.30 Å
Se ×1 at 0.0000 0.0000 0.5000
Se ×2 at 0.5000 0.5000 0.7491
Volume 1956.8 Å³ per formula unit, formation energy -1374 kJ/mol

TlSmP2Se6
Space group P2_1 (No. 4), 20 atoms in the conventional cell
Cell: a = 6.754 Å, b = 7.574 Å, c = 10.094 Å, β = 91.14 °
Sm ×2 at 0.2138 0.5004 0.5025; neighbours 8 Se at 3.01–3.11 Å
Tl ×2 at 0.6893 0.2155 0.9945; neighbours 9 Se at 3.22–3.71 Å
P ×2 at 0.1922 0.2248 0.8004; neighbours 3 Se at 2.13–2.22 Å, 1 P at 2.23 Å
P ×2 at 0.3137 0.0060 0.6788; neighbours 3 Se at 2.17–2.21 Å, 1 P at 2.23 Å
Se ×2 at 0.4074 0.4332 0.7714; neighbours 1 P at 2.17 Å, 1 Sm at 3.03 Å, 2 Tl at 3.26–3.35 Å
Se ×2 at 0.4078 0.4115 0.2383; neighbours 1 P at 2.17 Å, 1 Sm at 3.07 Å, 2 Tl at 3.35–3.47 Å
Se ×2 at 0.1561 0.1293 0.9971; neighbours 1 P at 2.13 Å, 3 Tl at 3.22–3.66 Å
Se ×2 at 0.9292 0.3078 0.6804; neighbours 1 P at 2.22 Å, 2 Sm at 3.03–3.11 Å, 1 Tl at 3.66 Å
Se ×2 at 0.3621 0.1265 0.4826; neighbours 1 P at 2.21 Å, 2 Sm at 3.01 Å
Se ×2 at 0.0759 0.8070 0.6773; neighbours 1 P at 2.20 Å, 2 Sm at 3.02–3.07 Å, 1 Tl at 3.71 Å
Volume 258.1 Å³ per formula unit, formation energy -722 kJ/mol

SnPSe3
Space group P2_1/c (No. 14), 20 atoms in the conventional cell
Cell: a = 6.806 Å, b = 7.612 Å, c = 11.732 Å, β = 124.33 °
Sn ×4 at 0.2555 0.6258 0.2156; neighbours 8 Se at 2.88–3.60 Å
P ×4 at 0.6228 0.8933 0.5669; neighbours 3 Se at 2.18–2.21 Å, 1 P at 2.22 Å
Se ×4 at 0.1201 0.9936 0.2309; neighbours 1 P at 2.18 Å, 2 Sn at 2.98–3.12 Å
Se ×4 at 0.6061 0.1866 0.9419; neighbours 1 P at 2.18 Å, 3 Sn at 2.88–3.60 Å
Se ×4 at 0.2086 0.3009 0.0373; neighbours 1 P at 2.21 Å, 3 Sn at 2.92–3.40 Å
Volume 125.5 Å³ per formula unit, formation energy -144 kJ/mol

SnPSe3
Space group Pc (No. 7), 20 atoms in the conventional cell
Cell: a = 6.814 Å, b = 7.671 Å, c = 11.732 Å, β = 124.35 °
Sn ×2 at 0.8017 0.3767 0.7842; neighbours 7 Se at 2.86–3.52 Å
Sn ×2 at 0.2528 0.8658 0.7889; neighbours 7 Se at 2.86–3.51 Å
P ×2 at 0.8742 0.1416 0.4338; neighbours 3 Se at 2.18 Å, 1 P at 2.23 Å
P ×2 at 0.1237 0.6454 0.0634; neighbours 3 Se at 2.18–2.20 Å, 1 P at 2.23 Å
Se ×2 at 0.8934 0.4381 0.0509; neighbours 1 P at 2.18 Å, 3 Sn at 2.86–3.44 Å
Se ×2 at 0.3729 0.2464 0.7684; neighbours 1 P at 2.18 Å, 2 Sn at 2.99–3.08 Å
Se ×2 at 0.7033 0.9512 0.0340; neighbours 1 P at 2.19 Å, 2 Sn at 2.86–3.51 Å
Se ×2 at 0.6253 0.7400 0.7321; neighbours 1 P at 2.18 Å, 2 Sn at 2.96–3.12 Å
Se ×2 at 0.1148 0.0574 0.9450; neighbours 1 P at 2.19 Å, 2 Sn at 2.89–3.09 Å
Se ×2 at 0.2813 0.5530 0.9541; neighbours 1 P at 2.20 Å, 3 Sn at 3.02–3.52 Å
Volume 126.6 Å³ per formula unit, formation energy -144 kJ/mol

TlTbP2Se6
Space group P2_1 (No. 4), 20 atoms in the conventional cell
Cell: a = 6.723 Å, b = 7.519 Å, c = 10.108 Å, β = 91.22 °
Tb ×2 at 0.2146 0.5004 0.0022; neighbours 8 Se at 2.96–3.08 Å
Tl ×2 at 0.6859 0.2183 0.4939; neighbours 9 Se at 3.21–3.75 Å
P ×2 at 0.1903 0.2275 0.2987; neighbours 3 Se at 2.13–2.22 Å, 1 P at 2.23 Å
P ×2 at 0.3146 0.0079 0.1778; neighbours 3 Se at 2.16–2.21 Å, 1 P at 2.23 Å
Se ×2 at 0.4050 0.4383 0.2698; neighbours 1 P at 2.17 Å, 1 Tb at 3.00 Å, 2 Tl at 3.25–3.35 Å
Se ×2 at 0.4053 0.4132 0.7394; neighbours 1 P at 2.16 Å, 1 Tb at 3.05 Å, 2 Tl at 3.34–3.47 Å
Se ×2 at 0.9283 0.3093 0.1757; neighbours 1 P at 2.22 Å, 2 Tb at 3.00–3.08 Å, 1 Tl at 3.70 Å
Se ×2 at 0.1537 0.1324 0.4954; neighbours 1 P at 2.13 Å, 3 Tl at 3.21–3.64 Å
Se ×2 at 0.3675 0.1318 0.9832; neighbours 1 P at 2.21 Å, 2 Tb at 2.96 Å
Se ×2 at 0.0759 0.8073 0.1736; neighbours 1 P at 2.20 Å, 2 Tb at 2.99–3.04 Å, 1 Tl at 3.75 Å
Volume 255.4 Å³ per formula unit, formation energy -713 kJ/mol

Th2PSe2
Space group Amm2 (No. 38), 10 atoms in the conventional cell
Cell: a = 3.903 Å, b = 3.811 Å, c = 16.420 Å
Th ×2 at 0.0000 0.5000 0.8201; neighbours 2 P at 2.86 Å, 5 Se at 2.94–3.08 Å
Th ×2 at 0.5000 0.0000 0.0950; neighbours 5 Se at 3.08–3.41 Å, 4 P at 3.14 Å
P ×2 at 0.0000 0.5000 0.1899; neighbours 6 Th at 2.86–3.14 Å
Se ×2 at 0.0000 0.5000 0.0079; neighbours 5 Th at 3.08 Å
Se ×2 at 0.5000 0.0000 0.8871; neighbours 5 Th at 2.94–3.41 Å
Volume 122.1 Å³ per formula unit, formation energy -816 kJ/mol